Relaxed crystal structures (computed, ±0.03 eV/atom)

### Na3Zr2SiGe2P5O24
Space group P1 (No. 1), 111 atoms in the conventional cell
Cell: a = 8.537 Å, b = 8.561 Å, c = 21.926 Å, α = 89.92 °, β = 89.90 °, γ = 60.13 °
Na: neighbours 6 to 8 O at 2.20–2.98 Å
Zr: neighbours 6 O at 1.95–2.16 Å
Si: neighbours 4 O at 1.60–1.64 Å
Ge: neighbours 6 O at 1.77–1.97 Å
P: neighbours 4 O at 1.52–1.54 Å
O: neighbours 0 to 1 P at 1.52–1.54 Å, 0 to 1 Zr at 1.95–2.16 Å, 0 to 1 Ge at 1.77–1.97 Å, 0 to 2 Na at 2.20–2.98 Å, 0 to 1 Si at 1.60–1.64 Å
Volume 463.3 Å³ per formula unit, formation energy -2.713 eV/atom

### Na5Zr2Si3Ge2P3O24
Space group P1 (No. 1), 117 atoms in the conventional cell
Cell: a = 8.663 Å, b = 8.667 Å, c = 22.255 Å, α = 89.85 °, β = 89.78 °, γ = 60.06 °
Na: neighbours 5 to 10 O at 2.22–3.01 Å
Zr: neighbours 6 O at 1.97–2.17 Å
Si: neighbours 4 O at 1.59–1.66 Å
Ge: neighbours 6 O at 1.77–2.13 Å
P: neighbours 4 O at 1.51–1.55 Å
O: neighbours 0 to 1 P at 1.51–1.55 Å, 0 to 1 Zr at 1.97–2.17 Å, 0 to 3 Na at 2.22–3.01 Å, 0 to 1 Si at 1.59–1.66 Å, 0 to 1 Ge at 1.77–2.13 Å
Volume 482.6 Å³ per formula unit, formation energy -2.744 eV/atom

### Na7Zr2Si5Ge2PO24
Space group P1 (No. 1), 123 atoms in the conventional cell
Cell: a = 8.839 Å, b = 8.843 Å, c = 21.651 Å, α = 89.69 °, β = 89.82 °, γ = 60.21 °
Na: neighbours 6 to 8 O at 2.28–3.04 Å
Zr: neighbours 6 O at 1.99–2.17 Å
Si: neighbours 4 O at 1.60–1.64 Å
Ge: neighbours 6 O at 1.80–2.17 Å
P: neighbours 4 O at 1.52–1.54 Å
O: neighbours 0 to 1 Si at 1.60–1.64 Å, 0 to 1 Ge at 1.80–2.17 Å, 0 to 3 Na at 2.28–3.04 Å, 0 to 1 Zr at 1.99–2.17 Å, 0 to 1 P at 1.52–1.54 Å
Volume 489.6 Å³ per formula unit, formation energy -2.795 eV/atom

### NaTaGe3P6O24
Space group P3 (No. 143), 105 atoms in the conventional cell
Cell: a = 8.151 Å, c = 21.680 Å
Na ×1; neighbours 6 O at 2.34–2.45 Å
Na ×1; neighbours 6 O at 2.49–2.53 Å
Na ×1; neighbours 6 O at 2.40–2.42 Å
Ta ×1; neighbours 6 O at 1.95 Å
Ta ×1; neighbours 6 O at 1.92–1.97 Å
Ta ×1; neighbours 6 O at 1.94 Å
Ge ×1; neighbours 6 O at 1.85–1.87 Å
Ge ×1; neighbours 6 O at 1.85–1.87 Å
Ge ×1; neighbours 6 O at 1.85 Å
Ge ×1; neighbours 6 O at 1.84–1.88 Å
Ge ×1; neighbours 6 O at 1.85–1.88 Å
Ge ×1; neighbours 6 O at 1.84–1.87 Å
Ge ×1; neighbours 6 O at 1.86 Å
Ge ×1; neighbours 6 O at 1.85–1.87 Å
Ge ×1; neighbours 6 O at 1.84 Å
P ×3; neighbours 4 O at 1.51–1.54 Å
P ×3; neighbours 4 O at 1.50–1.54 Å
P ×3; neighbours 4 O at 1.51–1.53 Å
P ×3; neighbours 4 O at 1.51–1.54 Å
P ×3; neighbours 4 O at 1.51–1.54 Å
P ×3; neighbours 4 O at 1.51–1.54 Å
O ×3; neighbours 1 P at 1.53 Å, 1 Ge at 1.87 Å
O ×3; neighbours 1 P at 1.52 Å, 1 Ge at 1.85 Å
O ×3; neighbours 1 P at 1.54 Å, 1 Ta at 1.95 Å
O ×3; neighbours 1 P at 1.54 Å, 1 Ta at 1.92 Å
O ×3; neighbours 1 P at 1.52 Å, 1 Ge at 1.85 Å
O ×3; neighbours 1 P at 1.52 Å, 1 Ge at 1.84 Å
O ×3; neighbours 1 P at 1.53 Å, 1 Ge at 1.85 Å
O ×3; neighbours 1 P at 1.51 Å, 1 Ge at 1.84 Å
O ×3; neighbours 1 P at 1.53 Å, 1 Ge at 1.86 Å
O ×3; neighbours 1 P at 1.54 Å, 1 Ta at 1.94 Å
O ×3; neighbours 1 P at 1.53 Å, 1 Ge at 1.87 Å
O ×3; neighbours 1 P at 1.51 Å, 1 Ge at 1.85 Å
O ×3; neighbours 1 P at 1.51 Å, 1 Ge at 1.85 Å
O ×3; neighbours 1 P at 1.53 Å, 1 Ge at 1.87 Å, 1 Na at 2.34 Å
O ×3; neighbours 1 P at 1.53 Å, 1 Ta at 1.95 Å
O ×3; neighbours 1 P at 1.54 Å, 1 Ta at 1.97 Å, 1 Na at 2.45 Å
O ×3; neighbours 1 P at 1.54 Å, 1 Ge at 1.87 Å, 1 Na at 2.53 Å
O ×3; neighbours 1 P at 1.52 Å, 1 Ge at 1.88 Å, 1 Na at 2.40 Å
O ×3; neighbours 1 P at 1.54 Å, 1 Ge at 1.88 Å, 1 Na at 2.49 Å
O ×3; neighbours 1 P at 1.53 Å, 1 Ge at 1.87 Å, 1 Na at 2.42 Å
O ×3; neighbours 1 P at 1.51 Å, 1 Ge at 1.86 Å
O ×3; neighbours 1 P at 1.52 Å, 1 Ta at 1.94 Å
O ×3; neighbours 1 P at 1.51 Å, 1 Ge at 1.85 Å
O ×3; neighbours 1 P at 1.50 Å, 1 Ge at 1.84 Å
Volume 415.8 Å³ per formula unit, formation energy -2.447 eV/atom

### NaTiGeP3O12
Space group P3 (No. 143), 108 atoms in the conventional cell
Cell: a = 8.304 Å, c = 21.518 Å
Na ×1; neighbours 6 O at 2.42–2.46 Å
Na ×1; neighbours 6 O at 2.39 Å
Na ×1; neighbours 6 O at 2.41 Å
Na ×1; neighbours 6 O at 2.39–2.44 Å
Na ×1; neighbours 6 O at 2.39–2.47 Å
Na ×1; neighbours 6 O at 2.40–2.46 Å
Ti ×1; neighbours 6 O at 1.89–1.96 Å
Ti ×1; neighbours 6 O at 1.88–1.94 Å
Ti ×1; neighbours 6 O at 1.88–1.95 Å
Ti ×1; neighbours 6 O at 1.87–1.96 Å
Ti ×1; neighbours 6 O at 1.90–1.95 Å
Ti ×1; neighbours 6 O at 1.89–1.95 Å
Ge ×1; neighbours 6 O at 1.85–1.88 Å
Ge ×1; neighbours 6 O at 1.84–1.88 Å
Ge ×1; neighbours 6 O at 1.84–1.87 Å
Ge ×1; neighbours 6 O at 1.82–1.87 Å
Ge ×1; neighbours 6 O at 1.85–1.87 Å
Ge ×1; neighbours 6 O at 1.84–1.87 Å
P ×3; neighbours 4 O at 1.52 Å
P ×3; neighbours 4 O at 1.52 Å
P ×3; neighbours 4 O at 1.52 Å
P ×3; neighbours 4 O at 1.52 Å
P ×3; neighbours 4 O at 1.53 Å
P ×3; neighbours 4 O at 1.52 Å
O ×3; neighbours 1 P at 1.53 Å, 1 Ge at 1.85 Å
O ×3; neighbours 1 P at 1.52 Å, 1 Ge at 1.84 Å
O ×3; neighbours 1 P at 1.53 Å, 1 Ti at 1.89 Å
O ×3; neighbours 1 P at 1.52 Å, 1 Ti at 1.88 Å
O ×3; neighbours 1 P at 1.52 Å, 1 Ti at 1.88 Å
O ×3; neighbours 1 P at 1.52 Å, 1 Ge at 1.84 Å
O ×3; neighbours 1 P at 1.52 Å, 1 Ge at 1.82 Å
O ×3; neighbours 1 P at 1.52 Å, 1 Ti at 1.87 Å
O ×3; neighbours 1 P at 1.53 Å, 1 Ge at 1.85 Å
O ×3; neighbours 1 P at 1.53 Å, 1 Ti at 1.90 Å
O ×3; neighbours 1 P at 1.52 Å, 1 Ti at 1.89 Å
O ×3; neighbours 1 P at 1.53 Å, 1 Ge at 1.84 Å
O ×3; neighbours 1 P at 1.53 Å, 1 Ge at 1.88 Å, 1 Na at 2.46 Å
O ×3; neighbours 1 P at 1.53 Å, 1 Ge at 1.88 Å, 1 Na at 2.40 Å
O ×3; neighbours 1 P at 1.52 Å, 1 Ti at 1.96 Å, 1 Na at 2.42 Å
O ×3; neighbours 1 P at 1.52 Å, 1 Ti at 1.94 Å, 1 Na at 2.39 Å
O ×3; neighbours 1 P at 1.52 Å, 1 Ti at 1.95 Å, 1 Na at 2.42 Å
O ×3; neighbours 1 P at 1.52 Å, 1 Ge at 1.87 Å, 1 Na at 2.39 Å
O ×3; neighbours 1 P at 1.53 Å, 1 Ge at 1.87 Å, 1 Na at 2.41 Å
O ×3; neighbours 1 P at 1.52 Å, 1 Ti at 1.96 Å, 1 Na at 2.44 Å
O ×3; neighbours 1 P at 1.53 Å, 1 Ge at 1.87 Å, 1 Na at 2.39 Å
O ×3; neighbours 1 P at 1.52 Å, 1 Ti at 1.95 Å, 1 Na at 2.40 Å
O ×3; neighbours 1 P at 1.53 Å, 1 Ti at 1.95 Å, 1 Na at 2.47 Å
O ×3; neighbours 1 P at 1.53 Å, 1 Ge at 1.87 Å, 1 Na at 2.46 Å
Volume 214.2 Å³ per formula unit, formation energy -2.592 eV/atom

### Na3ZnGeP3O12
Space group Cc (No. 9), 80 atoms in the conventional cell
Cell: a = 14.886 Å, b = 8.665 Å, c = 8.582 Å, β = 124.61 °
Na ×4; neighbours 6 O at 2.27–2.50 Å
Na ×4; neighbours 8 O at 2.32–2.99 Å
Na ×4; neighbours 9 O at 2.29–3.04 Å
Zn ×4; neighbours 6 O at 1.91–2.16 Å
Ge ×4; neighbours 6 O at 1.85–1.97 Å
P ×4; neighbours 4 O at 1.49–1.56 Å
P ×4; neighbours 4 O at 1.49–1.58 Å
P ×4; neighbours 4 O at 1.48–1.59 Å
O ×4; neighbours 1 P at 1.50 Å, 1 Zn at 2.07 Å, 2 Na at 2.28–2.36 Å
O ×4; neighbours 1 P at 1.58 Å, 1 Ge at 1.97 Å, 3 Na at 2.34–2.63 Å
O ×4; neighbours 1 P at 1.56 Å, 1 Ge at 1.85 Å
O ×4; neighbours 1 P at 1.49 Å, 1 Zn at 1.96 Å, 2 Na at 2.31–3.04 Å
O ×4; neighbours 1 P at 1.50 Å, 1 Zn at 2.09 Å, 2 Na at 2.29–2.36 Å
O ×4; neighbours 1 P at 1.56 Å, 1 Ge at 1.92 Å, 2 Na at 2.34–2.42 Å
O ×4; neighbours 1 P at 1.58 Å, 1 Ge at 1.91 Å, 2 Na at 2.63–2.73 Å
O ×4; neighbours 1 P at 1.48 Å, 1 Zn at 1.91 Å, 2 Na at 2.93–2.99 Å
O ×4; neighbours 1 P at 1.49 Å, 1 Zn at 1.97 Å, 1 Na at 2.33 Å
O ×4; neighbours 1 P at 1.59 Å, 1 Ge at 1.92 Å, 2 Na at 2.47–2.81 Å
O ×4; neighbours 1 P at 1.52 Å, 1 Zn at 2.16 Å, 3 Na at 2.32–2.50 Å
O ×4; neighbours 1 P at 1.56 Å, 1 Ge at 1.89 Å, 2 Na at 2.27–2.60 Å
Volume 227.8 Å³ per formula unit, formation energy -2.357 eV/atom

### Na6ZnGe7P12O48
Space group P1 (No. 1), 222 atoms in the conventional cell
Cell: a = 8.264 Å, b = 14.271 Å, c = 21.398 Å, α = 90.05 °, β = 90.15 °, γ = 90.00 °
Na: neighbours 6 to 9 O at 2.17–3.05 Å
Zn: neighbours 5 to 6 O at 1.93–2.29 Å
Ge: neighbours 6 O at 1.80–1.92 Å
P: neighbours 4 O at 1.49–1.56 Å
O: neighbours 1 P at 1.49–1.56 Å, 0 to 1 Ge at 1.80–1.92 Å, 0 to 3 Na at 2.17–3.05 Å, 0 to 1 Zn at 1.93–2.29 Å
Volume 841.2 Å³ per formula unit, formation energy -2.357 eV/atom

### Na3ZnGeP3O12
Space group Cc (No. 9), 240 atoms in the conventional cell
Cell: a = 14.970 Å, b = 8.608 Å, c = 21.019 Å, β = 90.68 °
Na ×4; neighbours 7 O at 2.24–3.03 Å
Na ×4; neighbours 6 O at 2.36–2.43 Å
Na ×4; neighbours 6 O at 2.38–2.60 Å
Na ×4; neighbours 8 O at 2.25–3.03 Å
Na ×4; neighbours 8 O at 2.29–2.95 Å
Na ×4; neighbours 8 O at 2.21–3.01 Å
Na ×4; neighbours 9 O at 2.21–3.02 Å
Na ×4; neighbours 8 O at 2.29–3.04 Å
Na ×4; neighbours 8 O at 2.23–2.93 Å
Zn ×4; neighbours 6 O at 1.91–2.23 Å
Zn ×4; neighbours 6 O at 1.90–2.13 Å
Zn ×4; neighbours 6 O at 1.91–2.19 Å
Ge ×4; neighbours 6 O at 1.85–1.97 Å
Ge ×4; neighbours 6 O at 1.85–2.02 Å
Ge ×4; neighbours 6 O at 1.86–1.95 Å
P ×4; neighbours 4 O at 1.50–1.58 Å
P ×4; neighbours 4 O at 1.48–1.58 Å
P ×4; neighbours 4 O at 1.50–1.59 Å
P ×4; neighbours 4 O at 1.49–1.59 Å
P ×4; neighbours 4 O at 1.50–1.59 Å
P ×4; neighbours 4 O at 1.49–1.58 Å
P ×4; neighbours 4 O at 1.49–1.58 Å
P ×4; neighbours 4 O at 1.49–1.58 Å
P ×4; neighbours 4 O at 1.48–1.56 Å
O ×4; neighbours 1 P at 1.50 Å, 1 Zn at 2.01 Å, 2 Na at 2.34–3.03 Å
O ×4; neighbours 1 P at 1.48 Å, 1 Zn at 1.91 Å, 1 Na at 2.95 Å
O ×4; neighbours 1 P at 1.50 Å, 1 Zn at 2.01 Å, 1 Na at 2.30 Å
O ×4; neighbours 1 P at 1.58 Å, 1 Ge at 1.88 Å, 1 Na at 2.46 Å
O ×4; neighbours 1 P at 1.58 Å, 1 Ge at 1.88 Å, 2 Na at 2.45–3.01 Å
O ×4; neighbours 1 P at 1.57 Å, 1 Ge at 1.85 Å, 1 Na at 2.53 Å
O ×4; neighbours 1 P at 1.49 Å, 1 Zn at 1.97 Å, 2 Na at 2.29–3.02 Å
O ×4; neighbours 1 P at 1.52 Å, 1 Zn at 2.06 Å, 2 Na at 2.34–2.41 Å
O ×4; neighbours 1 P at 1.49 Å, 1 Zn at 1.90 Å, 1 Na at 2.40 Å
O ×4; neighbours 1 P at 1.59 Å, 1 Ge at 2.02 Å, 2 Na at 2.54 Å
O ×4; neighbours 1 P at 1.58 Å, 1 Ge at 1.92 Å, 2 Na at 2.45–2.76 Å
O ×4; neighbours 1 P at 1.58 Å, 1 Ge at 1.85 Å, 1 Na at 3.03 Å
O ×4; neighbours 1 P at 1.49 Å, 1 Zn at 1.96 Å, 2 Na at 2.30–2.93 Å
O ×4; neighbours 1 P at 1.49 Å, 1 Zn at 1.91 Å, 1 Na at 2.40 Å
O ×4; neighbours 1 P at 1.48 Å, 1 Zn at 1.97 Å, 1 Na at 2.27 Å
O ×4; neighbours 1 P at 1.58 Å, 1 Ge at 1.90 Å, 2 Na at 2.37–3.04 Å
O ×4; neighbours 1 P at 1.57 Å, 1 Ge at 1.86 Å, 1 Na at 2.68 Å
O ×4; neighbours 1 P at 1.56 Å, 1 Ge at 1.89 Å, 1 Na at 2.63 Å
O ×4; neighbours 1 P at 1.50 Å, 2 Na at 2.23 Å, 1 Zn at 2.23 Å
O ×4; neighbours 1 P at 1.50 Å, 1 Zn at 2.09 Å, 2 Na at 2.35 Å
O ×4; neighbours 1 P at 1.53 Å, 1 Zn at 2.13 Å, 3 Na at 2.29–2.60 Å
O ×4; neighbours 1 P at 1.59 Å, 1 Ge at 1.97 Å, 3 Na at 2.26–2.92 Å
O ×4; neighbours 1 P at 1.56 Å, 1 Ge at 1.93 Å, 2 Na at 2.22–2.61 Å
O ×4; neighbours 1 P at 1.56 Å, 1 Ge at 1.89 Å, 2 Na at 2.32–3.01 Å
O ×4; neighbours 1 P at 1.53 Å, 1 Zn at 2.13 Å, 3 Na at 2.33–2.41 Å
O ×4; neighbours 1 P at 1.50 Å, 1 Zn at 2.08 Å, 2 Na at 2.25–2.43 Å
O ×4; neighbours 1 P at 1.50 Å, 1 Zn at 2.11 Å, 2 Na at 2.36 Å
O ×4; neighbours 1 P at 1.58 Å, 1 Ge at 1.97 Å, 3 Na at 2.36–2.47 Å
O ×4; neighbours 1 P at 1.56 Å, 1 Ge at 1.91 Å, 2 Na at 2.37–2.44 Å
O ×4; neighbours 1 P at 1.56 Å, 1 Ge at 1.89 Å, 2 Na at 2.38–2.43 Å
O ×4; neighbours 1 P at 1.50 Å, 1 Zn at 2.02 Å, 2 Na at 2.60–2.74 Å
O ×4; neighbours 1 P at 1.51 Å, 1 Zn at 2.11 Å, 2 Na at 2.21–2.38 Å
O ×4; neighbours 1 P at 1.52 Å, 1 Zn at 2.19 Å, 3 Na at 2.21–2.49 Å
O ×4; neighbours 1 P at 1.56 Å, 1 Ge at 1.90 Å, 2 Na at 2.43–2.45 Å
O ×4; neighbours 1 P at 1.56 Å, 1 Ge at 1.89 Å, 2 Na at 2.45–2.48 Å
O ×4; neighbours 1 P at 1.59 Å, 1 Ge at 1.95 Å, 3 Na at 2.31–2.53 Å
Volume 225.7 Å³ per formula unit, formation energy -2.360 eV/atom